# Crystal structures (calculated, from a machine-learned potential, ±0.05 eV/atom)

MnPdGe
Space group P-62m (No. 189), 9 atoms in the conventional cell
Cell: a = 6.538 Å, c = 3.685 Å
Mn ×3; neighbours 5 Ge at 2.70 Å, 6 Pd at 2.84–2.99 Å, 6 Mn at 3.42–3.69 Å
Ge ×1; neighbours 6 Pd at 2.50 Å, 3 Mn at 2.70 Å
Ge ×2; neighbours 3 Pd at 2.47 Å, 6 Mn at 2.70 Å
Pd ×3; neighbours 4 Ge at 2.47–2.50 Å, 6 Mn at 2.84–2.99 Å, 2 Pd at 2.91 Å
Volume 45.5 Å³ per formula unit, formation energy -0.417 eV/atom

PrMnGe
Space group P4/nmm (No. 129), 6 atoms in the conventional cell
Cell: a = 4.187 Å, c = 7.305 Å
Pr ×2; neighbours 5 Ge at 3.08–3.23 Å, 4 Mn at 3.24 Å, 8 Pr at 3.79–4.19 Å
Mn ×2; neighbours 4 Ge at 2.64 Å, 4 Mn at 2.96 Å, 4 Pr at 3.24 Å
Ge ×2; neighbours 4 Mn at 2.64 Å, 5 Pr at 3.08–3.23 Å
Volume 64.0 Å³ per formula unit, formation energy -0.643 eV/atom

MnRh2Ge
Space group Fm-3m (No. 225), 16 atoms in the conventional cell
Cell: a = 6.019 Å
Mn ×4; neighbours 8 Rh at 2.61 Å, 6 Ge at 3.01 Å
Ge ×4; neighbours 8 Rh at 2.61 Å, 6 Mn at 3.01 Å
Rh ×8; neighbours 4 Ge at 2.61 Å, 4 Mn at 2.61 Å, 6 Rh at 3.01 Å
Volume 54.5 Å³ per formula unit, formation energy -0.548 eV/atom

Sc2MnGe
Space group Fm-3m (No. 225), 16 atoms in the conventional cell
Cell: a = 6.627 Å
Sc ×8; neighbours 4 Ge at 2.87 Å, 4 Mn at 2.87 Å, 6 Sc at 3.31 Å
Mn ×4; neighbours 8 Sc at 2.87 Å, 6 Ge at 3.31 Å
Ge ×4; neighbours 8 Sc at 2.87 Å, 6 Mn at 3.31 Å
Volume 72.8 Å³ per formula unit, formation energy -0.353 eV/atom